Relaxed crystal structures (calculated, ±0.03 eV per atom)

Li2FeSiO5
Space group Imma (No. 74), 72 atoms in the conventional cell
Cell: a = 8.914 Å, b = 8.915 Å, c = 8.783 Å
Li ×4 at 0.5000 0.0000 0.5000; neighbours 4 O at 2.01 Å
Li ×4 at 0.0000 0.5000 0.5000; neighbours 6 O at 2.01–2.33 Å
Li ×8 at 0.7374 0.7500 0.9814; neighbours 5 O at 1.99–2.18 Å
Fe ×4 at 0.5000 0.2500 0.2829; neighbours 5 O at 1.82–1.99 Å
Fe ×4 at 0.5000 0.7500 0.1668; neighbours 6 O at 1.66–2.13 Å
Si ×8 at 0.7500 0.9983 0.2500; neighbours 4 O at 1.61–1.64 Å
O ×4 at 0.0000 0.7500 0.1441; neighbours 1 Fe at 1.66 Å
O ×4 at 0.0000 0.7500 0.5762; neighbours 2 Fe at 1.82–2.13 Å, 4 Li at 2.18–2.33 Å
O ×16 at 0.1471 0.3950 0.6363; neighbours 1 Si at 1.64 Å, 1 Fe at 1.86 Å, 2 Li at 2.01–2.04 Å
O ×16 at 0.1475 0.3997 0.1400; neighbours 1 Si at 1.61 Å, 1 Fe at 1.99 Å, 2 Li at 1.99–2.01 Å
Volume 87.2 Å³ per formula unit, formation energy -20.64 eV per formula unit

Li2Fe2Si2O7
Space group Cc (No. 9), 52 atoms in the conventional cell
Cell: a = 4.976 Å, b = 8.310 Å, c = 13.125 Å, β = 90.24 °
Li ×4 at 0.5475 0.8031 0.5822; neighbours 4 O at 1.91–2.03 Å
Li ×4 at 0.5473 0.8027 0.9178; neighbours 4 O at 1.91–2.04 Å
Fe ×4 at 0.0343 0.0007 0.4999; neighbours 6 O at 2.06–2.29 Å
Fe ×4 at 0.0174 0.9992 0.7500; neighbours 5 O at 2.03–2.21 Å
Si ×4 at 0.5461 0.8502 0.3624; neighbours 4 O at 1.60–1.68 Å
Si ×4 at 0.5479 0.8498 0.1375; neighbours 4 O at 1.60–1.68 Å
O ×4 at 0.6082 0.7611 0.2502; neighbours 2 Si at 1.68 Å, 1 Fe at 2.21 Å
O ×4 at 0.2318 0.8929 0.1345; neighbours 1 Si at 1.61 Å, 1 Li at 1.99 Å, 2 Fe at 2.06–2.20 Å
O ×4 at 0.2289 0.8928 0.3640; neighbours 1 Si at 1.62 Å, 1 Li at 1.99 Å, 2 Fe at 2.03–2.22 Å
O ×4 at 0.7304 0.9898 0.8704; neighbours 1 Si at 1.62 Å, 1 Li at 1.91 Å, 2 Fe at 2.14–2.27 Å
O ×4 at 0.7320 0.9904 0.6308; neighbours 1 Si at 1.62 Å, 1 Li at 1.91 Å, 2 Fe at 2.11–2.29 Å
O ×4 at 0.6490 0.7227 0.0543; neighbours 1 Si at 1.60 Å, 2 Li at 1.98–2.03 Å, 1 Fe at 2.07 Å
O ×4 at 0.6466 0.7228 0.4458; neighbours 1 Si at 1.60 Å, 2 Li at 1.98–2.04 Å, 1 Fe at 2.06 Å
Volume 135.7 Å³ per formula unit, formation energy -32.06 eV per formula unit

* * *

Relaxed crystal structures (±0.7 kcal/mol per atom)

Li5Fe5Si7O24
Space group P1 (No. 1), 41 atoms in the conventional cell
Cell: a = 7.631 Å, b = 7.771 Å, c = 8.991 Å, α = 91.58 °, β = 90.41 °, γ = 91.24 °
Li ×1 at 0.3147 0.5776 0.7465
Li ×1 at 0.8043 0.5831 0.3083
Li ×1 at 0.5758 0.2802 0.2631
Li ×1 at 0.9715 0.2972 0.8816
Li ×1 at 0.1795 0.0277 0.0078
Fe ×1 at 0.1873 0.6106 0.0124
Fe ×1 at 0.4219 0.4319 0.4974
Fe ×1 at 0.1181 0.3237 0.2493
Fe ×1 at 0.6158 0.1619 0.9857
Fe ×1 at 0.8883 0.0297 0.6889
Si ×1 at 0.0678 0.9085 0.2716
Si ×1 at 0.6657 0.8813 0.2577
Si ×1 at 0.3696 0.8535 0.5025
Si ×1 at 0.8936 0.6409 0.7630
Si ×1 at 0.6081 0.5767 0.0163
Si ×1 at 0.8470 0.3632 0.5120
Si ×1 at 0.3116 0.1403 0.7458
O ×1 at 0.3901 0.9876 0.6414
O ×1 at 0.8678 0.8426 0.3099
O ×1 at 0.5376 0.8845 0.3978
O ×1 at 0.8480 0.7965 0.6597
O ×1 at 0.1868 0.8970 0.4196
O ×1 at 0.1513 0.7964 0.1374
O ×1 at 0.6250 0.6998 0.1668
O ×1 at 0.7632 0.6319 0.9051
O ×1 at 0.3668 0.6581 0.5561
O ×1 at 0.0933 0.6530 0.8244
O ×1 at 0.4192 0.5990 0.9413
O ×1 at 0.8762 0.4518 0.6779
O ×1 at 0.0847 0.4090 0.0623
O ×1 at 0.6602 0.4210 0.4414
O ×1 at 0.9812 0.4422 0.3907
O ×1 at 0.6394 0.3858 0.0758
O ×1 at 0.3418 0.3416 0.3220
O ×1 at 0.3537 0.3263 0.6747
O ×1 at 0.8591 0.1591 0.5215
O ×1 at 0.7761 0.1309 0.8469
O ×1 at 0.0648 0.0954 0.2006
O ×1 at 0.3904 0.1225 0.9132
O ×1 at 0.1050 0.1098 0.7790
O ×1 at 0.6412 0.0530 0.1692
Volume 532.8 Å³ per formula unit, formation energy −2391 kcal/mol

LiFeSiO4
Space group P2_1/c (No. 14), 28 atoms in the conventional cell
Cell: a = 4.983 Å, b = 10.152 Å, c = 8.259 Å, β = 126.76 °
Li ×4 at 0.6837 0.1491 0.5053
Fe ×4 at 0.1837 0.1673 0.0067
Si ×4 at 0.4403 0.4102 0.2628
O ×4 at 0.8743 0.6128 0.7283
O ×4 at 0.2357 0.8344 0.0440
O ×4 at 0.6514 0.8404 0.4421
O ×4 at 0.4825 0.0650 0.2377
Volume 83.7 Å³ per formula unit, formation energy −399 kcal/mol

Li2Fe2Si2O7
Space group Ama2 (No. 40), 52 atoms in the conventional cell
Cell: a = 13.118 Å, b = 9.814 Å, c = 4.854 Å
Li ×4 at 0.5000 0.5000 0.5155
Li ×4 at 0.2500 0.4807 0.5041
Fe ×8 at 0.9113 0.2813 0.9378
Si ×8 at 0.1360 0.3973 0.9525
O ×8 at 0.3747 0.4054 0.2832
O ×4 at 0.2500 0.3445 0.8576
O ×8 at 0.6215 0.4580 0.7982
O ×8 at 0.4390 0.2838 0.8193
Volume 156.2 Å³ per formula unit, formation energy −727 kcal/mol

Li2Fe3Si6O16
Space group P-1 (No. 2), 54 atoms in the conventional cell
Cell: a = 6.904 Å, b = 9.543 Å, c = 10.117 Å, α = 80.80 °, β = 70.87 °, γ = 84.29 °
Li ×2 at 0.8192 0.8951 0.4840
Li ×2 at 0.8202 0.5833 0.8223
Fe ×2 at 0.4140 0.8487 0.4782
Fe ×2 at 0.8497 0.8907 0.0891
Fe ×2 at 0.3450 0.8775 0.1097
Si ×2 at 0.9894 0.8605 0.7591
Si ×2 at 0.5362 0.8723 0.7695
Si ×2 at 0.2034 0.6782 0.9330
Si ×2 at 0.2435 0.6224 0.3416
Si ×2 at 0.6327 0.5960 0.1382
Si ×2 at 0.7757 0.5889 0.3980
O ×2 at 0.9549 0.9771 0.8671
O ×2 at 0.4369 0.9726 0.8924
O ×2 at 0.1345 0.9073 0.6029
O ×2 at 0.5346 0.9453 0.6171
O ×2 at 0.7734 0.8154 0.7498
O ×2 at 0.0509 0.7040 0.8365
O ×2 at 0.2747 0.7890 0.3222
O ×2 at 0.4229 0.7235 0.8225
O ×2 at 0.6472 0.7593 0.0754
O ×2 at 0.6930 0.7451 0.4320
O ×2 at 0.1218 0.7627 0.0654
O ×2 at 0.2393 0.5069 0.9803
O ×2 at 0.2735 0.4497 0.7357
O ×2 at 0.0250 0.5685 0.3516
O ×2 at 0.3921 0.5545 0.2005
O ×2 at 0.3048 0.5424 0.4771
Volume 310.4 Å³ per formula unit, formation energy −1674 kcal/mol

LiFeSiO4
Space group Pna2_1 (No. 33), 28 atoms in the conventional cell
Cell: a = 7.749 Å, b = 9.006 Å, c = 4.882 Å
Li ×4 at 0.5508 0.6071 0.9404
Fe ×4 at 0.6752 0.0188 0.0061
Si ×4 at 0.7221 0.8556 0.5587
O ×4 at 0.5466 0.9379 0.6764
O ×4 at 0.6400 0.4613 0.2206
O ×4 at 0.7444 0.8620 0.2317
O ×4 at 0.7143 0.6849 0.6581
Volume 85.2 Å³ per formula unit, formation energy −389 kcal/mol

LiFeSiO4
Space group Pna2_1 (No. 33), 28 atoms in the conventional cell
Cell: a = 10.662 Å, b = 6.331 Å, c = 4.992 Å
Li ×4 at 0.6638 0.9794 0.2600
Fe ×4 at 0.4150 0.2833 0.2604
Si ×4 at 0.1739 0.0241 0.2640
O ×4 at 0.8856 0.1883 0.6290
O ×4 at 0.0872 0.2308 0.1937
O ×4 at 0.8163 0.4459 0.1523
O ×4 at 0.3258 0.4955 0.0876
Volume 84.2 Å³ per formula unit, formation energy −393 kcal/mol

Li7Fe7SiO16
Space group P1 (No. 1), 31 atoms in the conventional cell
Cell: a = 5.020 Å, b = 5.433 Å, c = 12.736 Å, α = 89.80 °, β = 89.87 °, γ = 89.82 °
Li ×1 at 0.0046 0.9188 0.8120
Li ×1 at 0.5082 0.5847 0.5593
Li ×1 at 0.5055 0.5839 0.0649
Li ×1 at 0.0126 0.4264 0.4366
Li ×1 at 0.0061 0.4190 0.9386
Li ×1 at 0.5016 0.0638 0.1915
Li ×1 at 0.5059 0.0840 0.6867
Fe ×1 at 0.0002 0.9176 0.0615
Fe ×1 at 0.0058 0.9202 0.5634
Fe ×1 at 0.5030 0.5862 0.8127
Fe ×1 at 0.0049 0.4171 0.6869
Fe ×1 at 0.0126 0.4159 0.1904
Fe ×1 at 0.5000 0.0778 0.4319
Fe ×1 at 0.4996 0.0861 0.9370
Si ×1 at 0.5040 0.5732 0.3137
O ×1 at 0.6264 0.9289 0.0582
O ×1 at 0.6323 0.9335 0.5540
O ×1 at 0.5764 0.8635 0.3180
O ×1 at 0.6115 0.9136 0.8174
O ×1 at 0.1149 0.5913 0.5671
O ×1 at 0.1100 0.5893 0.0698
O ×1 at 0.1838 0.5347 0.3105
O ×1 at 0.1300 0.5740 0.8077
O ×1 at 0.6305 0.4309 0.6910
O ×1 at 0.6305 0.4433 0.2077
O ×1 at 0.6167 0.4206 0.4169
O ×1 at 0.6103 0.4144 0.9338
O ×1 at 0.1201 0.1007 0.1720
O ×1 at 0.1112 0.0888 0.6846
O ×1 at 0.1420 0.0948 0.4525
O ×1 at 0.1274 0.0728 0.9397
Volume 347.3 Å³ per formula unit, formation energy −1466 kcal/mol

Li2Fe2Si3O10
Space group Fdd2 (No. 43), 136 atoms in the conventional cell
Cell: a = 16.562 Å, b = 19.169 Å, c = 6.690 Å
Li ×16 at 0.5343 0.6884 0.1460
Fe ×16 at 0.5320 0.4064 0.8977
Si ×16 at 0.6116 0.5279 0.1611
Si ×8 at 0.7500 0.7500 0.7634
O ×16 at 0.5016 0.4299 0.6470
O ×16 at 0.5487 0.3096 0.9417
O ×16 at 0.5527 0.5902 0.0847
O ×16 at 0.5802 0.4983 0.3730
O ×16 at 0.6145 0.4655 0.9964
Volume 265.5 Å³ per formula unit, formation energy −993 kcal/mol